## Relaxed crystal structure (calculated, ±0.7 kcal/mol per atom)

### Li2Cr3FeO8
Space group C2/m (No. 12), 28 atoms in the conventional cell
Cell: a = 9.944 Å, b = 5.726 Å, c = 5.811 Å, β = 124.49 °
Li ×4 at 0.2500 0.7500 0.5000; neighbours 6 O at 2.12–2.14 Å
Cr ×4 at 0.2500 0.7500 0.0000; neighbours 6 O at 1.97 Å
Cr ×2 at 0.0000 0.5000 0.0000; neighbours 6 O at 1.91–1.93 Å
Fe ×2 at 0.0000 0.0000 0.0000; neighbours 6 O at 1.89 Å
O ×4 at 0.2690 0.5000 0.7854; neighbours 1 Fe at 1.89 Å, 2 Cr at 1.98 Å, 2 Li at 2.12 Å
O ×8 at 0.0090 0.2457 0.7922; neighbours 1 Fe at 1.89 Å, 2 Cr at 1.93–1.98 Å, 1 Li at 2.14 Å
O ×4 at 0.2673 0.0000 0.7845; neighbours 3 Cr at 1.91–1.97 Å, 2 Li at 2.12 Å
Volume 136.4 Å³ per formula unit, formation energy −658 kcal/mol